Pu tellurides (calculated, from a machine-learned potential, ±4 kJ/mol per atom of the compound)

compound,Te per Pu,formation energy per Pu (kJ/mol),formation energy per Te (kJ/mol)
PuTe,1.00,-279,-279
Pu2Te3,1.50,-349,-233
PuTe2,2.00,-371,-186
PuTe3,3.00,-386,-129

2 PuTe + Te → Pu2Te3: -140 ± 18 kJ/mol, or -140 per Te
Pu2Te3 + Te -> 2 PuTe2: -44 ± 20 kJ/mol, or -44 per Te
PuTe2 + Te → PuTe3: -15 ± 15 kJ/mol, or -15 per Te

---

Pu hydrides (±6 kJ/mol per atom of the compound)

{"compound": "PuH2", "H per Pu": "2.00", "formation energy per Pu (kJ/mol)": "-155", "formation energy per H (kJ/mol)": "-78"}
{"compound": "PuH3", "H per Pu": "3.00", "formation energy per Pu (kJ/mol)": "-203", "formation energy per H (kJ/mol)": "-68"}

---

Pu fluorides (±0.04 eV per atom of the compound)

compound  F per Pu  formation energy per Pu (eV)  formation energy per F (eV)
PuF3      3.00      -16.44                        -5.48
PuF4      4.00      -18.99                        -4.75

2 PuF3 + F2 -> 2 PuF4: -5.10 ± 0.2 eV, or -2.55 per F